Crystal structures of MgCuPO4 (computed, from a machine-learned potential, ±5 kJ/mol)

A) I-4, 88.6 Å³ per formula unit, energy above the lowest 0.0 kJ/mol; a = 4.845 Å, c = 7.548 Å
   Mg (0.000, 0.000, 0.500): 4 O at 1.95 Å
   Cu (0.500, 0.500, 0.500): 4 O at 2.13 Å
   P (0.500, 0.000, 0.250): 4 O at 1.54 Å
   O (0.333, 0.801, 0.134): 1 P at 1.54 Å, 1 Mg at 1.95 Å, 1 Cu at 2.13 Å

B) I-4, 84.4 Å³ per formula unit, energy above the lowest 106.9 kJ/mol; a = 5.691 Å, c = 5.213 Å
   Mg (0.000, 0.500, 0.750): 4 O at 2.04 Å
   Cu (0.500, 0.500, 0.000): 4 O at 2.10 Å
   P (0.500, 0.000, 0.750): 4 O at 1.54 Å
   O (0.364, 0.838, 0.935): 1 P at 1.54 Å, 1 Mg at 2.04 Å, 1 Cu at 2.10 Å

Crystal structures of MgCuPdO2 (±3 kJ/mol)

1) Imm2, 60.8 Å³ per formula unit, relative energy 60.5 kJ/mol
   Mg: 4 O at 2.05 Å
   Cu: 3 O at 1.92–1.94 Å
   Pd: 2 O at 2.03 Å
   O: 1 Cu at 1.94 Å, 4 Mg at 2.05 Å
   O: 2 Cu at 1.92 Å, 2 Pd at 2.03 Å

2) P2/m, 73.7 Å³ per formula unit, relative energy 0.0 kJ/mol
   Mg: 4 O at 1.99 Å
   Cu: 2 O at 1.84 Å
   Pd: 4 O at 2.27 Å
   O: 1 Cu at 1.84 Å, 2 Mg at 1.99 Å, 2 Pd at 2.27 Å

Crystal structures of MgCuRu2P4O14 (±3 kcal/mol)

A) P1, 263.7 Å³ per formula unit, energy above the lowest 0.0 kcal/mol; a = 4.878 Å, b = 6.652 Å, c = 8.511 Å, α = 93.6 °, β = 93.0 °, γ = 106.4 °
   Mg: 5 O at 2.01–2.32 Å
   Cu: 3 O at 1.93–2.22 Å
   P: 4 O at 1.48–1.60 Å
   Ru: 6 O at 2.00–2.20 Å
   O: 1 to 2 P at 1.48–1.60 Å, 0 to 1 Ru at 2.00–2.20 Å, 0 to 1 Mg at 2.01–2.32 Å, 0 to 1 Cu at 1.93–2.22 Å

B) P1, 275.1 Å³ per formula unit, energy above the lowest 24.6 kcal/mol; a = 4.996 Å, b = 6.737 Å, c = 8.530 Å, α = 90.2 °, β = 93.1 °, γ = 106.3 °
   Mg: 5 O at 1.91–2.14 Å
   Cu: 2 O at 1.94–1.96 Å
   P: 4 O at 1.49–1.60 Å
   Ru: 6 O at 1.99–2.15 Å
   O: 1 to 2 P at 1.49–1.60 Å, 0 to 1 Mg at 1.91–2.14 Å, 0 to 1 Ru at 1.99–2.15 Å, 0 to 1 Cu at 1.94–1.96 Å

C) P1, 275.0 Å³ per formula unit, energy above the lowest 0.4 kcal/mol; a = 4.997 Å, b = 7.085 Å, c = 8.102 Å, α = 92.2 °, β = 94.0 °, γ = 105.7 °
   Mg: 5 O at 1.98–2.30 Å
   Cu: 4 O at 2.01–2.37 Å
   P: 4 O at 1.50–1.61 Å
   Ru: 6 O at 1.99–2.19 Å
   O: 1 to 2 P at 1.50–1.61 Å, 0 to 1 Cu at 2.01–2.37 Å, 0 to 1 Ru at 1.99–2.19 Å, 0 to 1 Mg at 1.98–2.30 Å

D) P1, 256.6 Å³ per formula unit, energy above the lowest 1.0 kcal/mol; a = 4.892 Å, b = 6.846 Å, c = 8.118 Å, α = 92.2 °, β = 90.9 °, γ = 109.1 °
   Mg: 5 O at 1.97–2.09 Å
   Cu: 2 O at 2.00–2.01 Å
   P: 4 O at 1.49–1.68 Å
   Ru: 6 O at 1.98–2.18 Å
   O: 1 to 2 P at 1.49–1.68 Å, 0 to 1 Ru at 1.98–2.18 Å, 0 to 1 Mg at 1.97–2.09 Å, 0 to 1 Cu at 2.00–2.01 Å

E) P1, 256.3 Å³ per formula unit, energy above the lowest 6.4 kcal/mol; a = 4.856 Å, b = 6.835 Å, c = 8.273 Å, α = 86.3 °, β = 89.8 °, γ = 69.3 °
   Mg: 5 O at 2.05–2.36 Å
   Cu: 3 O at 1.91–2.19 Å
   P: 4 O at 1.48–1.58 Å
   Ru: 6 O at 1.99–2.17 Å
   O: 1 to 2 P at 1.48–1.58 Å, 0 to 1 Ru at 1.99–2.17 Å, 0 to 1 Mg at 2.05–2.36 Å, 0 to 1 Cu at 1.91–2.19 Å

Crystal structures of MgCuTb2Ge4O12 (±13 kJ/mol)

A) P1, 258.9 Å³ per formula unit, energy above the lowest 24.3 kJ/mol; a = 5.230 Å, b = 7.192 Å, c = 7.532 Å, α = 68.1 °, β = 89.4 °, γ = 80.6 °
   Tb: 7 O at 2.24–2.71 Å
   Mg: 5 O at 2.00–2.16 Å
   Cu: 3 O at 1.97–2.06 Å
   Ge: 4 O at 1.69–1.90 Å
   O: 1 to 2 Ge at 1.69–1.90 Å, 0 to 1 Mg at 2.00–2.16 Å, 0 to 2 Tb at 2.24–2.71 Å, 0 to 1 Cu at 1.97–2.06 Å

B) P1, 262.6 Å³ per formula unit, energy above the lowest 0.0 kJ/mol; a = 5.110 Å, b = 7.279 Å, c = 7.859 Å, α = 68.8 °, β = 88.4 °, γ = 75.1 °
   Tb: 7 O at 2.25–2.74 Å
   Mg: 6 O at 1.98–2.32 Å
   Cu: 3 O at 1.90–2.19 Å
   Ge: 4 O at 1.71–2.02 Å
   O: 1 to 2 Ge at 1.71–2.02 Å, 0 to 2 Tb at 2.25–2.74 Å, 0 to 1 Cu at 1.90–2.19 Å, 0 to 1 Mg at 1.98–2.32 Å